Relaxed crystal structures (calculated, ±0.05 eV per atom)

Mg6HfBO8
Space group P1 (No. 1), 16 atoms in the conventional cell
Cell: a = 4.098 Å, b = 4.123 Å, c = 10.426 Å, α = 88.39 °, β = 89.17 °, γ = 88.72 °
Hf ×1 at 0.9743 0.9668 0.4945; neighbours 6 O at 1.98–2.32 Å
Mg ×1 at 0.5078 0.5225 0.0252; neighbours 6 O at 2.05–2.22 Å
Mg ×1 at 0.4740 0.4773 0.4347; neighbours 5 O at 2.04–2.08 Å
Mg ×1 at 0.6319 0.0233 0.8342; neighbours 4 O at 2.05–2.26 Å
Mg ×1 at 0.4765 0.9930 0.2335; neighbours 6 O at 2.06–2.24 Å
Mg ×1 at 0.0684 0.5157 0.7594; neighbours 4 O at 2.09–2.27 Å
Mg ×1 at 0.9840 0.4824 0.2375; neighbours 6 O at 2.02–2.19 Å
B ×1 at 0.0862 0.1263 0.9853; neighbours 2 O at 1.40–1.43 Å
O ×1 at 0.9554 0.0206 0.6828; neighbours 1 Hf at 1.98 Å, 3 Mg at 2.05–2.27 Å
O ×1 at 0.9772 0.9790 0.2723; neighbours 4 Mg at 2.08–2.10 Å, 1 Hf at 2.32 Å
O ×1 at 0.5423 0.5286 0.8292; neighbours 5 Mg at 2.05–2.26 Å
O ×1 at 0.4852 0.4938 0.2377; neighbours 6 Mg at 2.04–2.22 Å
O ×1 at 0.3964 0.0099 0.0312; neighbours 1 B at 1.43 Å, 4 Mg at 2.05–2.26 Å
O ×1 at 0.4749 0.9794 0.4481; neighbours 3 Mg at 2.05–2.24 Å, 2 Hf at 2.10 Å
O ×1 at 0.9947 0.4128 0.0463; neighbours 1 B at 1.40 Å, 3 Mg at 2.02–2.17 Å
O ×1 at 0.9708 0.4686 0.4481; neighbours 3 Mg at 2.04–2.19 Å, 2 Hf at 2.11 Å
Volume 176.0 Å³ per formula unit, formation energy -42.65 eV per formula unit

Hf9Mo4B
Space group P6_3/mmc (No. 194), 28 atoms in the conventional cell
Cell: a = 8.534 Å, c = 8.444 Å
Hf ×12 at 0.4076 0.2038 0.9447; neighbours 1 B at 2.52 Å, 4 Mo at 2.92–3.09 Å, 9 Hf at 3.14–3.32 Å
Hf ×6 at 0.0806 0.5403 0.7500; neighbours 2 Mo at 2.86 Å, 1 B at 3.06 Å, 10 Hf at 3.14–3.24 Å
B ×2 at 0.3333 0.6667 0.2500; neighbours 9 Hf at 2.52–3.06 Å
Mo ×2 at 0.0000 0.0000 0.0000; neighbours 6 Mo at 2.67 Å, 6 Hf at 3.05 Å
Mo ×6 at 0.2217 0.1108 0.2500; neighbours 4 Mo at 2.67–2.84 Å, 8 Hf at 2.86–3.09 Å
Volume 266.3 Å³ per formula unit, formation energy -2.63 eV per formula unit
Same arrangement of atoms: Zr9Mo4Fe, Hf9Mo4As, Zr9Mo4Co, Hf9W4Co

Hf9Mo3B2
Space group P6_3/mmc (No. 194), 28 atoms in the conventional cell
Cell: a = 8.371 Å, c = 8.381 Å
Hf ×12 at 0.7991 0.5981 0.4447; neighbours 2 B at 2.52–2.95 Å, 3 Mo at 2.90–3.01 Å, 9 Hf at 3.06–3.32 Å
Hf ×6 at 0.4592 0.9183 0.2500; neighbours 2 Mo at 2.85 Å, 1 B at 3.01 Å, 12 Hf at 3.10–4.35 Å
B ×2 at 0.0000 0.0000 0.5000; neighbours 6 Mo at 2.61 Å, 6 Hf at 2.95 Å
B ×2 at 0.6667 0.3333 0.2500; neighbours 9 Hf at 2.52–3.01 Å
Mo ×6 at 0.1070 0.2140 0.2500; neighbours 2 B at 2.61 Å, 2 Mo at 2.69 Å, 8 Hf at 2.85–3.01 Å
Volume 254.3 Å³ per formula unit, formation energy -1.70 eV per formula unit

HfNbB4
Space group Immm (No. 71), 12 atoms in the conventional cell
Cell: a = 3.114 Å, b = 5.383 Å, c = 6.793 Å
Hf ×2 at 0.0000 0.5000 0.5000; neighbours 12 B at 2.47 Å, 6 Nb at 3.11–3.40 Å, 2 Hf at 3.11 Å
Nb ×2 at 0.0000 0.5000 0.0000; neighbours 12 B at 2.47 Å, 6 Hf at 3.11–3.40 Å, 2 Nb at 3.11 Å
B ×8 at 0.5000 0.3338 0.2500; neighbours 3 B at 1.79 Å, 3 Nb at 2.47 Å, 3 Hf at 2.47 Å
Volume 56.9 Å³ per formula unit, formation energy -5.55 eV per formula unit